# Relaxed crystal structure (calculated, machine-learned potential, ±0.05 eV/atom)

### LaSb
Space group P4/mmm (No. 123), 2 atoms in the conventional cell
Cell: a = 4.140 Å, c = 3.430 Å
La ×1 at 0.5000 0.5000 0.0000; neighbours 8 Sb at 3.39 Å, 6 La at 3.43–4.14 Å
Sb ×1 at 0.0000 0.0000 0.5000; neighbours 8 La at 3.39 Å
Volume 58.8 Å³ per formula unit, formation energy -1.178 eV/atom
Same arrangement of atoms: PrSb, CeSb